# Crystal structures (computed, ±0.7 kcal/mol per atom)

KNa4Cl5
Space group R-3m (No. 166), 30 atoms in the conventional cell
Cell: a = 4.022 Å, c = 49.793 Å
K ×3; neighbours 6 Cl at 3.04 Å
Na ×6; neighbours 6 Cl at 2.81 Å
Na ×6; neighbours 6 Cl at 2.81 Å
Cl ×6; neighbours 3 Na at 2.81 Å, 3 K at 3.04 Å
Cl ×3; neighbours 6 Na at 2.81 Å
Cl ×6; neighbours 6 Na at 2.81 Å
Volume 232.5 Å³ per formula unit, formation energy -496 kcal/mol

---

Lu2P4O13
Space group C2/c (No. 15), 76 atoms in the conventional cell
Cell: a = 11.665 Å, b = 6.644 Å, c = 12.700 Å, β = 107.11 °
Lu ×8; neighbours 8 O at 2.17–2.61 Å
P ×8; neighbours 4 O at 1.48–1.59 Å
P ×8; neighbours 4 O at 1.49–1.58 Å
O ×8; neighbours 1 P at 1.51 Å, 2 Lu at 2.44–2.61 Å
O ×8; neighbours 1 P at 1.48 Å, 1 Lu at 2.19 Å
O ×8; neighbours 2 P at 1.56–1.58 Å
O ×8; neighbours 1 P at 1.52 Å, 2 Lu at 2.29–2.41 Å
O ×8; neighbours 1 P at 1.49 Å, 1 Lu at 2.17 Å
O ×8; neighbours 1 P at 1.52 Å, 2 Lu at 2.29–2.39 Å
O ×4; neighbours 2 P at 1.59 Å
Volume 235.2 Å³ per formula unit, formation energy -1308 kcal/mol

---

Cd6MnO8
Space group Fm-3m (No. 225), 60 atoms in the conventional cell
Cell: a = 9.202 Å
Mn ×4; neighbours 6 O at 1.94 Å
Cd ×24; neighbours 6 O at 2.30–2.33 Å
O ×8; neighbours 6 Cd at 2.30 Å
O ×24; neighbours 1 Mn at 1.94 Å, 4 Cd at 2.33 Å
Volume 194.8 Å³ per formula unit, formation energy -495 kcal/mol

---

MgCu5FeS4
Space group R3m (No. 160), 33 atoms in the conventional cell
Cell: a = 3.804 Å, c = 39.015 Å
Mg ×3; neighbours 6 S at 2.61–2.68 Å
Fe ×3; neighbours 4 S at 2.40–2.41 Å
Cu ×3; neighbours 4 S at 2.40 Å
Cu ×3; neighbours 4 S at 2.36–2.43 Å
Cu ×3; neighbours 4 S at 2.37–2.41 Å
Cu ×3; neighbours 3 S at 2.39 Å
Cu ×3; neighbours 4 S at 2.38 Å
S ×3; neighbours 4 Cu at 2.37–2.39 Å, 3 Fe at 2.40 Å
S ×3; neighbours 8 Cu at 2.36–2.41 Å
S ×3; neighbours 3 Cu at 2.39 Å, 1 Fe at 2.41 Å, 3 Mg at 2.61 Å
S ×3; neighbours 4 Cu at 2.40–2.43 Å, 3 Mg at 2.68 Å
Volume 163.0 Å³ per formula unit, formation energy -104 kcal/mol

---

MgSnVO4
Space group P1 (No. 1), 7 atoms in the conventional cell
Cell: a = 3.048 Å, b = 5.405 Å, c = 5.413 Å, α = 73.48 °, β = 89.06 °, γ = 89.06 °
Mg ×1; neighbours 4 O at 1.96–2.04 Å
V ×1; neighbours 6 O at 1.94–2.20 Å
Sn ×1; neighbours 5 O at 2.06–2.20 Å
O ×1; neighbours 1 V at 2.00 Å, 1 Mg at 2.04 Å, 2 Sn at 2.19 Å
O ×1; neighbours 2 Mg at 1.96 Å, 2 V at 2.10–2.20 Å
O ×1; neighbours 1 V at 2.00 Å, 1 Mg at 2.03 Å, 2 Sn at 2.19 Å
O ×1; neighbours 2 V at 1.94–2.02 Å, 1 Sn at 2.06 Å
Volume 85.5 Å³ per formula unit, formation energy -329 kcal/mol

---

LiTl6Si2O7
Space group P1 (No. 1), 16 atoms in the conventional cell
Cell: a = 5.122 Å, b = 8.414 Å, c = 8.583 Å, α = 118.52 °, β = 94.19 °, γ = 92.03 °
Li ×1; neighbours 3 O at 1.79–1.98 Å
Tl ×1; neighbours 2 O at 2.41–2.53 Å
Tl ×1; neighbours 3 O at 2.40–3.09 Å
Tl ×1; neighbours 3 O at 2.36–3.05 Å
Tl ×1; neighbours 4 O at 2.54–2.75 Å
Tl ×1; neighbours 3 O at 2.44–2.55 Å
Tl ×1; neighbours 3 O at 2.45–2.50 Å
Si ×1; neighbours 3 O at 1.58–1.60 Å
Si ×1; neighbours 4 O at 1.62–1.65 Å
O ×1; neighbours 1 Si at 1.60 Å, 4 Tl at 2.40–3.09 Å
O ×1; neighbours 1 Si at 1.59 Å, 3 Tl at 2.45–3.05 Å
O ×1; neighbours 1 Si at 1.58 Å, 1 Li at 1.79 Å, 1 Tl at 2.53 Å
O ×1; neighbours 1 Si at 1.63 Å, 3 Tl at 2.44–2.54 Å
O ×1; neighbours 1 Si at 1.62 Å, 2 Tl at 2.36–2.45 Å
O ×1; neighbours 1 Si at 1.64 Å, 1 Li at 1.89 Å, 2 Tl at 2.41–2.70 Å
O ×1; neighbours 1 Si at 1.65 Å, 1 Li at 1.98 Å, 3 Tl at 2.50–2.73 Å
Volume 323.1 Å³ per formula unit, formation energy -558 kcal/mol